Relaxed crystal structures (calculated, from a machine-learned potential, ±0.05 eV/atom)

### Ga3Ge3N5
Space group P-1 (No. 2), 22 atoms in the conventional cell
Cell: a = 5.352 Å, b = 6.700 Å, c = 9.328 Å, α = 69.34 °, β = 84.70 °, γ = 74.92 °
Ga ×2 at 0.7010 0.3445 0.9613; neighbours 4 N at 1.89–2.01 Å
Ga ×2 at 0.7165 0.3936 0.5956; neighbours 4 N at 1.94–2.01 Å
Ga ×2 at 0.1917 0.1448 0.7283; neighbours 4 N at 1.89–2.05 Å
Ge ×2 at 0.8264 0.8926 0.6120; neighbours 2 N at 1.94–2.02 Å, 1 Ge at 2.44 Å
Ge ×2 at 0.7213 0.8694 0.9344; neighbours 3 N at 1.96–2.06 Å
Ge ×2 at 0.8593 0.4464 0.2517; neighbours 3 N at 1.88–1.95 Å, 1 Ge at 2.44 Å
N ×2 at 0.8953 0.3754 0.7778; neighbours 3 Ga at 1.89–2.05 Å, 1 Ge at 1.93 Å
N ×2 at 0.9826 0.1351 0.5799; neighbours 2 Ga at 1.89–1.98 Å, 2 Ge at 1.94–2.02 Å
N ×2 at 0.6855 0.5620 0.0634; neighbours 2 Ge at 1.88–2.03 Å, 2 Ga at 1.98–2.01 Å
N ×2 at 0.3515 0.3967 0.6210; neighbours 3 Ga at 1.94–2.01 Å, 1 Ge at 1.95 Å
N ×2 at 0.3421 0.9541 0.9183; neighbours 2 Ga at 1.89–1.98 Å, 2 Ge at 1.96–2.06 Å
Volume 151.1 Å³ per formula unit, formation energy -0.126 eV/atom

### Ga2Ge3N4
Space group C2/c (No. 15), 36 atoms in the conventional cell
Cell: a = 9.395 Å, b = 7.914 Å, c = 6.658 Å, β = 99.61 °
Ga ×8 at 0.2554 0.9352 0.0406; neighbours 4 N at 1.89–2.19 Å
Ge ×8 at 0.5995 0.2909 0.6202; neighbours 3 N at 1.92–1.98 Å, 1 Ge at 2.75 Å
Ge ×4 at 0.5000 0.1047 0.2500; neighbours 2 N at 1.96 Å
N ×8 at 0.6070 0.2901 0.9163; neighbours 2 Ga at 1.89–2.19 Å, 2 Ge at 1.92–1.96 Å
N ×8 at 0.3589 0.9539 0.3417; neighbours 2 Ge at 1.96–1.98 Å, 2 Ga at 1.98–2.08 Å
Volume 122.0 Å³ per formula unit, formation energy 0.073 eV/atom

### Sr2GaGeN
Space group P2_1/m (No. 11), 10 atoms in the conventional cell
Cell: a = 6.899 Å, b = 4.055 Å, c = 8.695 Å, β = 108.40 °
Sr ×2 at 0.2983 0.7500 0.0338; neighbours 3 N at 2.50–2.74 Å, 3 Ge at 3.37–3.62 Å
Sr ×2 at 0.6840 0.2500 0.3777; neighbours 2 N at 2.70 Å, 4 Ge at 3.35–3.67 Å
Ga ×2 at 0.9646 0.7500 0.2484; neighbours 1 N at 1.89 Å, 2 Ge at 2.46 Å
Ge ×2 at 0.1766 0.2500 0.2995; neighbours 2 Ga at 2.46 Å, 7 Sr at 3.35–3.67 Å
N ×2 at 0.6760 0.7500 0.1711; neighbours 1 Ga at 1.89 Å, 5 Sr at 2.50–2.74 Å
Volume 115.4 Å³ per formula unit, formation energy -0.751 eV/atom

### Na4Ga8Ge15
Space group Pm-3n (No. 223), 54 atoms in the conventional cell
Cell: a = 10.683 Å
Na ×2 at 0.0000 0.0000 0.0000; neighbours 8 Ga at 3.34 Å, 12 Ge at 3.56 Å
Na ×6 at 0.0000 0.5000 0.2500; neighbours 8 Ge at 3.55 Å
Ga ×16 at 0.1805 0.8195 0.1805; neighbours 3 Ge at 2.49 Å, 1 Ga at 2.57 Å, 1 Na at 3.34 Å
Ge ×6 at 0.5000 0.0000 0.2500; neighbours 4 Ge at 2.46 Å
Ge ×24 at 0.1150 0.6869 0.0000; neighbours 2 Ge at 2.46 Å, 2 Ga at 2.49 Å, 3 Na at 3.55 Å
Volume 609.6 Å³ per formula unit, formation energy -0.015 eV/atom